## Crystal structures (calculated, ±0.03 eV per atom)

SnF4
Space group C2/c (No. 15), 20 atoms in the conventional cell
Cell: a = 9.978 Å, b = 5.590 Å, c = 5.137 Å, β = 111.87 °
Sn ×4 at 0.0000 0.1861 0.2500
F ×8 at 0.3922 0.5971 0.4992
F ×8 at 0.1310 0.6081 0.0101
Volume 66.5 Å³ per formula unit, formation energy -12.57 eV per formula unit

---

SnF2
Space group P4_12_12 (No. 92), 12 atoms in the conventional cell
Cell: a = 5.011 Å, c = 8.433 Å
Sn ×4 at 0.0087 0.0087 0.5000
F ×8 at 0.7315 0.8646 0.3390
Volume 52.9 Å³ per formula unit, formation energy -7.06 eV per formula unit
Same arrangement of atoms: TeO2

---

SnF2
Space group P2_12_12_1 (No. 19), 12 atoms in the conventional cell
Cell: a = 4.787 Å, b = 5.189 Å, c = 8.407 Å
Sn ×4 at 0.7661 0.0034 0.6215
F ×4 at 0.5928 0.7581 0.7899
F ×4 at 0.0448 0.1163 0.9666
Volume 52.2 Å³ per formula unit, formation energy -7.07 eV per formula unit

---

SnF4
Space group I4/mmm (No. 139), 10 atoms in the conventional cell
Cell: a = 4.037 Å, c = 7.801 Å
Sn ×2 at 0.0000 0.0000 0.0000
F ×4 at 0.5000 0.5000 0.2600
F ×4 at 0.0000 0.5000 0.0000
Volume 63.6 Å³ per formula unit, formation energy -12.91 eV per formula unit
Same arrangement of atoms: UO4, NbF4, PbF4

---

SnF3
Space group P-1 (No. 2), 16 atoms in the conventional cell
Cell: a = 4.012 Å, b = 7.902 Å, c = 8.390 Å, α = 101.39 °, β = 102.37 °, γ = 103.49 °
Sn ×2 at 0.4941 0.2481 0.7459
Sn ×2 at 0.3178 0.2417 0.2427
F ×2 at 0.5704 0.6877 0.4679
F ×2 at 0.5682 0.1963 0.9628
F ×2 at 0.9953 0.2481 0.7484
F ×2 at 0.6720 0.0050 0.3629
F ×2 at 0.1462 0.6338 0.6861
F ×2 at 0.3394 0.4941 0.1462
Volume 61.0 Å³ per formula unit, formation energy -10.09 eV per formula unit

---

SnF2
Space group C2/c (No. 15), 48 atoms in the conventional cell
Cell: a = 13.148 Å, b = 4.858 Å, c = 13.711 Å, β = 109.27 °
Sn ×8 at 0.6165 0.0255 0.6855
Sn ×8 at 0.3717 0.5069 0.5582
F ×8 at 0.4704 0.6741 0.9166
F ×8 at 0.6759 0.1586 0.5402
F ×8 at 0.2599 0.2379 0.3071
F ×8 at 0.3849 0.2180 0.1800
Volume 51.7 Å³ per formula unit, formation energy -7.07 eV per formula unit

---

TlSn2F5
Space group Imm2 (No. 44), 16 atoms in the conventional cell
Cell: a = 4.355 Å, b = 13.358 Å, c = 5.076 Å
Tl ×2 at 0.5000 0.5000 0.6290
Sn ×4 at 0.5000 0.8414 0.6240
F ×4 at 0.5000 0.8746 0.2345
F ×2 at 0.0000 0.5000 0.1961
F ×4 at 0.5000 0.6197 0.0863
Volume 147.6 Å³ per formula unit, formation energy -17.65 eV per formula unit

---

TlSnF3
Space group Cc (No. 9), 80 atoms in the conventional cell
Cell: a = 15.635 Å, b = 13.446 Å, c = 8.136 Å, β = 113.35 °
Tl ×4 at 0.7566 0.7341 0.7434
Tl ×4 at 0.6298 0.4788 0.5503
Tl ×4 at 0.3730 0.4832 0.9535
Tl ×4 at 0.2531 0.7329 0.7554
Sn ×4 at 0.1293 0.5065 0.9602
Sn ×4 at 0.0203 0.7670 0.7865
Sn ×4 at 0.9993 0.2541 0.7574
Sn ×4 at 0.8684 0.5099 0.5392
F ×4 at 0.7421 0.4225 0.9079
F ×4 at 0.9352 0.7799 0.9456
F ×4 at 0.8284 0.5517 0.7616
F ×4 at 0.1991 0.3819 0.9402
F ×4 at 0.9050 0.1460 0.7388
F ×4 at 0.9967 0.9149 0.7514
F ×4 at 0.0874 0.1471 0.7435
F ×4 at 0.7969 0.3835 0.5524
F ×4 at 0.8954 0.7351 0.5914
F ×4 at 0.1676 0.5535 0.7327
F ×4 at 0.0573 0.7886 0.5392
F ×4 at 0.2540 0.4239 0.5873
Volume 98.1 Å³ per formula unit, formation energy -10.67 eV per formula unit